## Relaxed crystal structures (calculated, machine-learned potential, ±1.2 kcal/mol per atom)

Pd3H29N9S3O10
Space group P-1 (No. 2), 108 atoms in the conventional cell
Cell: a = 6.719 Å, b = 10.297 Å, c = 13.889 Å, α = 92.81 °, β = 100.16 °, γ = 91.69 °
H ×2 at 0.6867 0.4374 0.5522
H ×2 at 0.7454 0.4960 0.4600
H ×2 at 0.0459 0.0070 0.1131
H ×2 at 0.8901 0.9947 0.1920
H ×2 at 0.1362 0.9923 0.2302
H ×2 at 0.0226 0.5151 0.0988
H ×2 at 0.8854 0.5319 0.1866
H ×2 at 0.1366 0.5399 0.2137
H ×2 at 0.1459 0.8483 0.3461
H ×2 at 0.9575 0.7390 0.3455
H ×2 at 0.1882 0.6939 0.3337
H ×2 at 0.4659 0.9867 0.1050
H ×2 at 0.5896 0.8922 0.0379
H ×2 at 0.3419 0.8680 0.0299
H ×2 at 0.4422 0.5299 0.0992
H ×2 at 0.5783 0.6192 0.0374
H ×2 at 0.3333 0.6427 0.0285
H ×2 at 0.0865 0.7318 0.8170
H ×2 at 0.1662 0.6486 0.7282
H ×2 at 0.2038 0.8074 0.7417
H ×2 at 0.6154 0.7871 0.4812
H ×2 at 0.4727 0.7273 0.5530
H ×2 at 0.5449 0.8860 0.5662
H ×2 at 0.7313 0.7084 0.8183
H ×2 at 0.5685 0.6436 0.7270
H ×2 at 0.5700 0.8019 0.7552
H ×2 at 0.9246 0.8376 0.4857
H ×2 at 0.0940 0.7326 0.5302
H ×2 at 0.1094 0.8876 0.5749
Pd ×2 at 0.0117 0.7623 0.1640
Pd ×2 at 0.5290 0.7655 0.1888
Pd ×2 at 0.8409 0.7623 0.6492
S ×2 at 0.9296 0.7563 0.0008
S ×2 at 0.5800 0.6087 0.2977
S ×2 at 0.5893 0.9368 0.3008
N ×2 at 0.0218 0.9622 0.1743
N ×2 at 0.0144 0.5634 0.1635
N ×2 at 0.0821 0.7617 0.3163
N ×2 at 0.4734 0.8945 0.0767
N ×2 at 0.4609 0.6203 0.0755
N ×2 at 0.1007 0.7331 0.7449
N ×2 at 0.5873 0.7939 0.5509
N ×2 at 0.6599 0.7244 0.7491
N ×2 at 0.0133 0.8100 0.5483
O ×2 at 0.8161 0.8726 0.9688
O ×2 at 0.8033 0.6363 0.9652
O ×2 at 0.1171 0.7526 0.9573
O ×2 at 0.3816 0.5653 0.3221
O ×2 at 0.6587 0.4957 0.2466
O ×2 at 0.7231 0.6462 0.3891
O ×2 at 0.6121 0.0544 0.2434
O ×2 at 0.4104 0.9514 0.3486
O ×2 at 0.7746 0.9314 0.3757
O ×2 at 0.7346 0.4145 0.4918
Volume 472.0 Å³ per formula unit, formation energy -843 kcal/mol

---

Lu3NbO7
Space group P-1 (No. 2), 22 atoms in the conventional cell
Cell: a = 5.218 Å, b = 7.386 Å, c = 8.042 Å, α = 63.14 °, β = 87.96 °, γ = 87.80 °
Lu ×1 at 0.0000 0.5000 0.5000
Lu ×1 at 0.0000 0.0000 0.5000
Lu ×2 at 0.5342 0.3635 0.2526
Lu ×2 at 0.5285 0.8816 0.2582
Nb ×2 at 0.9971 0.7811 0.9777
O ×2 at 0.7542 0.2552 0.5255
O ×2 at 0.2611 0.2795 0.4757
O ×2 at 0.7722 0.0550 0.9648
O ×2 at 0.7662 0.1119 0.2588
O ×2 at 0.2548 0.1550 0.2095
O ×2 at 0.2190 0.3560 0.7932
O ×2 at 0.7620 0.4360 0.9538
Volume 138.1 Å³ per formula unit, formation energy -919 kcal/mol

---

SrZn5
Space group Pnma (No. 62), 24 atoms in the conventional cell
Cell: a = 13.110 Å, b = 5.248 Å, c = 6.695 Å
Sr ×4 at 0.9112 0.2500 0.1449
Zn ×4 at 0.5213 0.2500 0.9053
Zn ×4 at 0.2144 0.2500 0.6585
Zn ×4 at 0.2069 0.2500 0.0428
Zn ×8 at 0.3570 0.0002 0.8455
Volume 115.2 Å³ per formula unit, formation energy -29 kcal/mol